Relaxed crystal structure (calculated, from a machine-learned potential, ±0.05 eV/atom)

EuSi2
Space group I4_1/amd (No. 141), 12 atoms in the conventional cell, origin choice 2
Cell: a = 4.254 Å, c = 13.677 Å
Eu ×4 at 0.0000 0.7500 0.1250
Si ×8 at 0.5000 0.2500 0.0410
Volume 61.9 Å³ per formula unit, formation energy −0.488 eV/atom
Same arrangement of atoms: LaSi2, SrSi2, CaSi2, NdSi2